Mixtures of solids and their lowest-energy products at 0 K (calculated, from a machine-learned potential)

NiBr2 + OsBr4: no products of lower energy found

2 P2O5 + 5 ReO2 = Re + 4 RePO5
Formation energies (kcal/mol): P2O5 -363.7; ReO2 -106.7; Re 0.0; RePO5 -320.5.
ΔE = 1×(0.0) + 4×(-320.5) − 2×(-363.7) − 5×(-106.7) ≈ -21 ± 13 kcal/mol

Sc2O3 + Np: no products of lower energy found

OsBr4 + GdBr3: no products of lower energy found

* * *

Median bond lengths in relaxed crystals

bond: Ni(II)–Br
neighbours: 6
average length, median (Å): 2.54
average length, middle 80% (Å): 2.54–2.55
crystals: 4
example: NiBr2

* * *

NiBr2 polymorphs (±7 meV/atom)

A) C2/m, 69.6 Å³ per formula unit, relative energy 0 meV/atom
   Ni: 6 Br at 2.53 Å
   Br: 3 Ni at 2.53 Å
B) R-3m, 69.9 Å³ per formula unit, relative energy 1 meV/atom
   Ni: 6 Br at 2.54 Å
   Br: 3 Ni at 2.54 Å